## Relaxed crystal structures (computed, ±0.03 eV per atom)

Pb2AlVO6
Space group Fm-3m (No. 225), 40 atoms in the conventional cell
Cell: a = 7.619 Å
Al ×4 at 0.5000 0.5000 0.0000; neighbours 6 O at 1.92 Å
V ×4 at 0.5000 0.5000 0.5000; neighbours 6 O at 1.89 Å
Pb ×8 at 0.2500 0.7500 0.7500; neighbours 12 O at 2.69 Å
O ×24 at 0.2521 0.0000 0.0000; neighbours 1 V at 1.89 Å, 1 Al at 1.92 Å, 4 Pb at 2.69 Å
Volume 110.6 Å³ per formula unit, formation energy -20.95 eV per formula unit

PrAl22O34
Space group P1 (No. 1), 57 atoms in the conventional cell
Cell: a = 5.575 Å, b = 9.657 Å, c = 11.698 Å, α = 74.25 °, β = 89.49 °, γ = 89.97 °
Pr ×1 at 0.0636 0.3055 0.5149; neighbours 6 O at 2.59–2.86 Å
Al ×1 at 0.5027 0.9034 0.7833; neighbours 6 O at 1.80–2.07 Å
Al ×1 at 0.9993 0.8492 0.9514; neighbours 4 O at 1.79–1.81 Å
Al ×1 at 0.0047 0.9505 0.6469; neighbours 4 O at 1.71–1.80 Å
Al ×1 at 0.2550 0.6557 0.7837; neighbours 6 O at 1.79–2.05 Å
Al ×1 at 0.2435 0.8450 0.2172; neighbours 6 O at 1.79–2.06 Å
Al ×1 at 0.7474 0.8446 0.2180; neighbours 6 O at 1.79–2.06 Å
Al ×1 at 0.4983 0.6507 0.0495; neighbours 4 O at 1.79–1.82 Å
Al ×1 at 0.5000 0.3509 0.9497; neighbours 4 O at 1.79 Å
Al ×1 at 0.4929 0.5501 0.3508; neighbours 4 O at 1.72–1.77 Å
Al ×1 at 0.5048 0.4485 0.6483; neighbours 4 O at 1.71–1.79 Å
Al ×1 at 0.7522 0.6561 0.7836; neighbours 6 O at 1.80–2.06 Å
Al ×1 at 0.9954 0.5992 0.2128; neighbours 6 O at 1.81–2.03 Å
Al ×1 at 0.0025 0.4026 0.7902; neighbours 6 O at 1.80–1.99 Å
Al ×1 at 0.2489 0.3475 0.2079; neighbours 6 O at 1.80–2.00 Å
Al ×1 at 0.9985 0.5020 0.9986; neighbours 6 O at 1.87–1.89 Å
Al ×1 at 0.2527 0.1499 0.7955; neighbours 6 O at 1.81–1.97 Å
Al ×1 at 0.7526 0.1524 0.7905; neighbours 6 O at 1.80–1.99 Å
Al ×1 at 0.4961 0.0967 0.2155; neighbours 6 O at 1.79–2.04 Å
Al ×1 at 0.7428 0.3461 0.2113; neighbours 6 O at 1.80–2.02 Å
Al ×1 at 0.9950 0.0524 0.3522; neighbours 4 O at 1.72–1.77 Å
Al ×1 at 0.9979 0.1493 0.0536; neighbours 4 O at 1.78–1.82 Å
Al ×1 at 0.5005 0.9976 0.0029; neighbours 6 O at 1.87–1.92 Å
O ×1 at 0.2647 0.9549 0.9020; neighbours 4 Al at 1.80–2.07 Å
O ×1 at 0.7368 0.9552 0.9007; neighbours 4 Al at 1.80–2.06 Å
O ×1 at 0.5011 0.7035 0.8881; neighbours 4 Al at 1.82–1.99 Å
O ×1 at 0.4939 0.9067 0.2841; neighbours 3 Al at 1.79 Å
O ×1 at 0.2537 0.8460 0.7095; neighbours 3 Al at 1.76–1.81 Å
O ×1 at 0.4981 0.8093 0.1002; neighbours 4 Al at 1.79–2.06 Å
O ×1 at 0.5055 0.5946 0.7099; neighbours 3 Al at 1.75–1.82 Å
O ×1 at 0.7538 0.8462 0.7090; neighbours 3 Al at 1.76–1.81 Å
O ×1 at 0.9943 0.9036 0.2927; neighbours 3 Al at 1.76–1.81 Å
O ×1 at 0.0001 0.6902 0.9002; neighbours 4 Al at 1.79–2.05 Å
O ×1 at 0.4629 0.4672 0.5002; neighbours 2 Al at 1.71 Å, 1 Pr at 2.70 Å
O ×1 at 0.2357 0.4539 0.9000; neighbours 4 Al at 1.79–2.05 Å
O ×1 at 0.2421 0.6539 0.2901; neighbours 3 Al at 1.76–1.81 Å
O ×1 at 0.0049 0.5918 0.7168; neighbours 3 Al at 1.79 Å
O ×1 at 0.9964 0.7967 0.1122; neighbours 4 Al at 1.81–1.99 Å
O ×1 at 0.7661 0.4535 0.8994; neighbours 4 Al at 1.79–2.06 Å
O ×1 at 0.7472 0.6532 0.2924; neighbours 3 Al at 1.76–1.82 Å
O ×1 at 0.2493 0.3412 0.7111; neighbours 3 Al at 1.79–1.84 Å, 1 Pr at 2.63 Å
O ×1 at 0.4926 0.4047 0.2857; neighbours 3 Al at 1.77–1.81 Å
O ×1 at 0.2313 0.5460 0.0986; neighbours 4 Al at 1.80–2.03 Å
O ×1 at 0.5020 0.1902 0.9007; neighbours 4 Al at 1.79–1.99 Å
O ×1 at 0.9993 0.2034 0.8919; neighbours 4 Al at 1.82–1.97 Å
O ×1 at 0.9953 0.4059 0.2856; neighbours 3 Al at 1.83 Å, 1 Pr at 2.62 Å
O ×1 at 0.4984 0.2981 0.1084; neighbours 4 Al at 1.79–2.01 Å
O ×1 at 0.5023 0.0949 0.7183; neighbours 3 Al at 1.80 Å
O ×1 at 0.7649 0.3441 0.7040; neighbours 3 Al at 1.79–1.85 Å, 1 Pr at 2.86 Å
O ×1 at 0.7634 0.5459 0.0994; neighbours 4 Al at 1.80–2.02 Å
O ×1 at 0.9975 0.3130 0.0989; neighbours 4 Al at 1.80–2.01 Å
O ×1 at 0.0064 0.1002 0.7114; neighbours 3 Al at 1.80–1.83 Å, 1 Pr at 2.61 Å
O ×1 at 0.2447 0.1587 0.2863; neighbours 3 Al at 1.77–1.80 Å
O ×1 at 0.0078 0.0451 0.5002; neighbours 2 Al at 1.71 Å, 1 Pr at 2.59 Å
O ×1 at 0.7449 0.1569 0.2874; neighbours 3 Al at 1.77–1.80 Å
O ×1 at 0.2626 0.0455 0.0999; neighbours 4 Al at 1.79–2.05 Å
O ×1 at 0.7326 0.0452 0.1003; neighbours 4 Al at 1.78–2.05 Å
Volume 606.2 Å³ per formula unit, formation energy -195.41 eV per formula unit

PrAlO3
Space group Pm-3m (No. 221), 5 atoms in the conventional cell
Cell: a = 3.731 Å
Pr ×1 at 0.5000 0.5000 0.5000; neighbours 12 O at 2.64 Å
Al ×1 at 0.0000 0.0000 0.0000; neighbours 6 O at 1.87 Å
O ×3 at 0.5000 0.0000 0.0000; neighbours 2 Al at 1.87 Å, 4 Pr at 2.64 Å
Volume 51.9 Å³ per formula unit, formation energy -18.53 eV per formula unit

## Relaxed crystal structure (±3 kJ/mol per atom)

PrAl22O34
Space group P-1 (No. 2), 114 atoms in the conventional cell
Cell: a = 9.685 Å, b = 11.149 Å, c = 11.686 Å, α = 76.20 °, β = 81.99 °, γ = 90.00 °
Pr ×1 at 0.0000 0.5000 0.5000
Pr ×1 at 0.5000 0.0000 0.5000
Al ×2 at 0.9992 0.2490 0.0019
Al ×2 at 0.0500 0.5725 0.2056
Al ×2 at 0.0471 0.3221 0.2152
Al ×2 at 0.1761 0.5125 0.9489
Al ×2 at 0.2284 0.5896 0.6492
Al ×2 at 0.2787 0.6636 0.3507
Al ×2 at 0.5503 0.8207 0.2150
Al ×2 at 0.2972 0.9471 0.2147
Al ×2 at 0.0486 0.0705 0.2153
Al ×2 at 0.0501 0.8219 0.2144
Al ×1 at 0.5000 0.0000 0.0000
Al ×2 at 0.3258 0.7380 0.0515
Al ×2 at 0.1741 0.0139 0.9493
Al ×2 at 0.4500 0.9254 0.7940
Al ×2 at 0.2037 0.8046 0.7846
Al ×2 at 0.2212 0.0890 0.6493
Al ×2 at 0.2718 0.1643 0.3509
Al ×2 at 0.5469 0.3205 0.2146
Al ×2 at 0.2966 0.4470 0.2150
Al ×1 at 0.5000 0.5000 0.0000
Al ×2 at 0.3241 0.2375 0.0503
Al ×2 at 0.4514 0.4280 0.7853
Al ×2 at 0.2024 0.3044 0.7857
O ×2 at 0.0452 0.3242 0.7135
O ×2 at 0.1485 0.4724 0.1101
O ×2 at 0.0956 0.6568 0.8991
O ×2 at 0.0929 0.3925 0.9010
O ×2 at 0.0479 0.8209 0.7164
O ×2 at 0.3011 0.7005 0.7089
O ×2 at 0.0458 0.5701 0.7078
O ×2 at 0.2255 0.6139 0.4999
O ×2 at 0.2039 0.8035 0.2875
O ×2 at 0.1969 0.5514 0.2921
O ×2 at 0.1487 0.9730 0.1098
O ×2 at 0.4064 0.8585 0.1007
O ×2 at 0.1404 0.7245 0.0989
O ×2 at 0.5936 0.9071 0.9006
O ×2 at 0.0929 0.1586 0.8999
O ×2 at 0.3596 0.0242 0.9007
O ×2 at 0.0967 0.8931 0.8992
O ×2 at 0.3518 0.7779 0.8903
O ×2 at 0.5453 0.0691 0.7132
O ×2 at 0.2957 0.1974 0.7124
O ×2 at 0.3033 0.9475 0.7075
O ×2 at 0.5458 0.8259 0.7078
O ×2 at 0.0452 0.0734 0.7099
O ×2 at 0.2747 0.1139 0.5001
O ×2 at 0.1992 0.3050 0.2913
O ×2 at 0.2025 0.0538 0.2876
O ×2 at 0.4050 0.3564 0.1004
O ×2 at 0.1397 0.2257 0.0995
O ×2 at 0.5959 0.4073 0.8995
O ×2 at 0.3603 0.5252 0.9010
O ×2 at 0.3510 0.2772 0.8900
O ×2 at 0.5478 0.5708 0.7167
O ×2 at 0.2974 0.4476 0.7130
O ×2 at 0.5452 0.3218 0.7099
Volume 606.4 Å³ per formula unit, formation energy -18853 kJ/mol